Relaxed crystal structures (calculated, ±5 kJ/mol per atom)

Pm3Pr
Space group I4/mmm (No. 139), 8 atoms in the conventional cell
Cell: a = 5.073 Å, c = 10.122 Å
Pm ×4 at 0.5000 0.0000 0.7500; neighbours 4 Pr at 3.58 Å, 8 Pm at 3.58 Å
Pm ×2 at 0.0000 0.0000 0.5000; neighbours 8 Pm at 3.58 Å, 4 Pr at 3.59 Å
Pr ×2 at 0.5000 0.5000 0.5000; neighbours 12 Pm at 3.58 Å, 4 Pr at 5.07 Å
Volume 130.2 Å³ per formula unit, formation energy 7 kJ/mol

Li3BiP2O8
Space group P2_1/m (No. 11), 28 atoms in the conventional cell
Cell: a = 6.688 Å, b = 5.246 Å, c = 9.275 Å, β = 97.04 °
Li ×2 at 0.8106 0.2500 0.0625; neighbours 3 O at 2.06 Å
Li ×2 at 0.0435 0.7500 0.2155; neighbours 4 O at 1.88–2.00 Å
Li ×2 at 0.2336 0.2500 0.4530; neighbours 3 O at 1.84–2.04 Å
Bi ×2 at 0.4954 0.7500 0.2332; neighbours 6 O at 2.17–2.62 Å
P ×2 at 0.2782 0.2500 0.0502; neighbours 4 O at 1.53–1.57 Å
P ×2 at 0.7667 0.2500 0.4440; neighbours 4 O at 1.50–1.55 Å
O ×2 at 0.5085 0.2500 0.0879; neighbours 1 P at 1.54 Å, 1 Li at 2.06 Å
O ×2 at 0.7760 0.7500 0.1192; neighbours 1 P at 1.57 Å, 1 Li at 1.90 Å, 1 Bi at 2.26 Å
O ×4 at 0.1869 0.0085 0.1066; neighbours 1 P at 1.53 Å, 2 Li at 2.00–2.07 Å, 1 Bi at 2.62 Å
O ×4 at 0.6436 0.0065 0.3968; neighbours 1 P at 1.55 Å, 1 Li at 2.04 Å, 1 Bi at 2.17 Å
O ×2 at 0.9638 0.2500 0.3827; neighbours 1 P at 1.50 Å, 1 Li at 1.84 Å
O ×2 at 0.2195 0.7500 0.3893; neighbours 1 P at 1.54 Å, 1 Li at 1.88 Å, 1 Bi at 2.48 Å
Volume 161.5 Å³ per formula unit, formation energy -3150 kJ/mol

Sc2TcAl
Space group Fm-3m (No. 225), 16 atoms in the conventional cell
Cell: a = 6.590 Å
Sc ×8 at 0.7500 0.7500 0.2500; neighbours 4 Tc at 2.85 Å, 4 Al at 2.85 Å, 6 Sc at 3.30 Å
Al ×4 at 0.5000 0.5000 0.5000; neighbours 8 Sc at 2.85 Å, 6 Tc at 3.30 Å
Tc ×4 at 0.0000 0.5000 0.5000; neighbours 8 Sc at 2.85 Å, 6 Al at 3.30 Å
Volume 71.5 Å³ per formula unit, formation energy -139 kJ/mol

LiSnPO4
Space group P-1 (No. 2), 28 atoms in the conventional cell
Cell: a = 5.350 Å, b = 7.264 Å, c = 10.182 Å, α = 71.98 °, β = 81.00 °, γ = 78.81 °
Li ×2 at 0.6695 0.3078 0.8986; neighbours 3 O at 1.83–1.99 Å
Li ×2 at 0.1260 0.5571 0.7892; neighbours 4 O at 1.87–2.30 Å
Sn ×2 at 0.2585 0.9887 0.8038; neighbours 6 O at 2.08–2.94 Å
Sn ×2 at 0.7466 0.2304 0.5529; neighbours 4 O at 2.13–2.83 Å
P ×2 at 0.7756 0.8073 0.9629; neighbours 4 O at 1.52–1.56 Å
P ×2 at 0.7218 0.6300 0.6171; neighbours 4 O at 1.51–1.57 Å
O ×2 at 0.5983 0.8055 0.8591; neighbours 1 P at 1.53 Å, 1 Sn at 2.08 Å
O ×2 at 0.0564 0.7384 0.9095; neighbours 1 P at 1.56 Å, 1 Li at 2.01 Å, 1 Sn at 2.19 Å
O ×2 at 0.3039 0.3231 0.8946; neighbours 1 P at 1.52 Å, 2 Li at 1.87–1.94 Å, 1 Sn at 2.92 Å
O ×2 at 0.7619 0.0178 0.9722; neighbours 1 P at 1.55 Å, 1 Li at 1.99 Å, 2 Sn at 2.25–2.94 Å
O ×2 at 0.8923 0.7934 0.5696; neighbours 1 P at 1.55 Å, 1 Sn at 2.14 Å
O ×2 at 0.4313 0.7196 0.6372; neighbours 1 P at 1.57 Å, 2 Sn at 2.19–2.90 Å, 1 Li at 2.30 Å
O ×2 at 0.8145 0.4792 0.7465; neighbours 1 P at 1.51 Å, 2 Li at 1.83–2.01 Å
O ×2 at 0.2612 0.4613 0.5035; neighbours 1 P at 1.55 Å, 2 Sn at 2.13–2.83 Å
Volume 91.8 Å³ per formula unit, formation energy -1542 kJ/mol